Relaxed crystal structures (computed, from a machine-learned potential, ±0.7 kcal/mol per atom)

SmCl2
Space group Pnma (No. 62), 12 atoms in the conventional cell
Cell: a = 7.463 Å, b = 4.489 Å, c = 8.926 Å
Sm ×4 at 0.7473 0.7500 0.1150
Cl ×4 at 0.5240 0.7500 0.8333
Cl ×4 at 0.8573 0.2500 0.9279
Volume 74.8 Å³ per formula unit, formation energy -192 kcal/mol

Tl2SnCl6
Space group Fm-3m (No. 225), 36 atoms in the conventional cell
Cell: a = 9.838 Å
Tl ×8 at 0.7500 0.2500 0.7500
Sn ×4 at 0.5000 0.0000 0.5000
Cl ×24 at 0.5000 0.2540 0.0000
Volume 238.1 Å³ per formula unit, formation energy -248 kcal/mol